Relaxed crystal structures (calculated, ±0.03 eV per atom)

Sn2BF7
Space group Pnma (No. 62), 40 atoms in the conventional cell
Cell: a = 8.601 Å, b = 5.320 Å, c = 13.802 Å
Sn ×4 at 0.7803 0.7500 0.0557; neighbours 3 F at 2.09 Å
Sn ×4 at 0.4789 0.2500 0.1899; neighbours 3 F at 2.10–2.14 Å
B ×4 at 0.8013 0.2500 0.8747; neighbours 4 F at 1.39 Å
F ×4 at 0.7770 0.2500 0.9753; neighbours 1 B at 1.40 Å
F ×8 at 0.3493 0.5005 0.8592; neighbours 2 Sn at 2.10 Å
F ×4 at 0.4044 0.2500 0.0423; neighbours 2 Sn at 2.09–2.14 Å
F ×8 at 0.3837 0.4660 0.6498; neighbours 1 B at 1.39 Å
F ×4 at 0.6575 0.2500 0.8272; neighbours 1 B at 1.40 Å
Volume 157.9 Å³ per formula unit, formation energy -26.94 eV per formula unit

EuCl3O12
Space group P6_3/m (No. 176), 32 atoms in the conventional cell
Cell: a = 9.150 Å, c = 5.738 Å
Eu ×2 at 0.3333 0.6667 0.2500; neighbours 9 O at 2.41–2.47 Å, 9 Cl at 3.70–3.74 Å
Cl ×6 at 0.3852 0.2910 0.2500; neighbours 4 O at 1.40–1.45 Å, 3 Eu at 3.70–3.74 Å
O ×6 at 0.0158 0.2089 0.7500; neighbours 1 Cl at 1.40 Å
O ×6 at 0.0253 0.5551 0.2500; neighbours 1 Cl at 1.45 Å, 1 Eu at 2.47 Å
O ×12 at 0.5454 0.7469 0.9528; neighbours 1 Cl at 1.45 Å, 1 Eu at 2.41 Å
Volume 208.0 Å³ per formula unit, formation energy -8.72 eV per formula unit
Same arrangement of atoms: NdCl3O12

LiEr4Zr4O14
Space group Pmm2 (No. 25), 23 atoms in the conventional cell
Cell: a = 3.581 Å, b = 7.435 Å, c = 10.566 Å
Li ×1 at 0.5000 0.0000 0.2553; neighbours 4 O at 1.87–2.00 Å
Er ×2 at 0.0000 0.2748 0.2421; neighbours 6 O at 2.18–2.33 Å
Er ×1 at 0.5000 0.0000 0.5244; neighbours 6 O at 2.20–2.26 Å
Er ×1 at 0.5000 0.5000 0.9833; neighbours 6 O at 2.15–2.43 Å
Zr ×1 at 0.5000 0.0000 0.9982; neighbours 8 O at 2.03–2.55 Å
Zr ×1 at 0.5000 0.5000 0.5107; neighbours 8 O at 2.04–2.73 Å
Zr ×2 at 0.0000 0.2594 0.7493; neighbours 8 O at 2.09–2.55 Å
O ×1 at 0.0000 0.0000 0.1706; neighbours 2 Li at 2.00 Å, 2 Er at 2.18 Å, 2 Zr at 2.55 Å
O ×2 at 0.5000 0.1987 0.3631; neighbours 1 Li at 1.87 Å, 3 Er at 2.26–2.27 Å, 1 Zr at 2.73 Å
O ×1 at 0.0000 0.0000 0.6476; neighbours 2 Zr at 2.21 Å, 2 Er at 2.21 Å
O ×1 at 0.0000 0.5000 0.6379; neighbours 4 Zr at 2.14–2.24 Å
O ×2 at 0.5000 0.2339 0.8504; neighbours 3 Zr at 2.09–2.34 Å, 1 Er at 2.43 Å
O ×2 at 0.5000 0.2681 0.6135; neighbours 3 Zr at 2.04–2.30 Å, 1 Er at 2.20 Å
O ×1 at 0.0000 0.0000 0.9071; neighbours 4 Zr at 2.03–2.55 Å
O ×1 at 0.0000 0.5000 0.8715; neighbours 2 Er at 2.15 Å, 2 Zr at 2.21 Å
O ×2 at 0.5000 0.2539 0.1019; neighbours 1 Zr at 2.18 Å, 3 Er at 2.22–2.33 Å
O ×1 at 0.0000 0.5000 0.3921; neighbours 2 Zr at 2.19 Å, 2 Er at 2.31 Å
Volume 281.3 Å³ per formula unit, formation energy -82.17 eV per formula unit